Relaxed crystal structures (calculated, from a machine-learned potential, ±0.03 eV/atom)

SrP4N2O12
Space group P1 (No. 1), 19 atoms in the conventional cell
Cell: a = 6.451 Å, b = 7.038 Å, c = 7.108 Å, α = 114.22 °, β = 101.95 °, γ = 92.68 °
Sr ×1; neighbours 8 O at 2.38–2.97 Å
P ×1; neighbours 4 O at 1.44–1.67 Å, 1 P at 2.35 Å
P ×1; neighbours 4 O at 1.47–1.66 Å
P ×1; neighbours 4 O at 1.46–1.66 Å
P ×1; neighbours 4 O at 1.45–1.62 Å, 1 P at 2.35 Å
N ×1; neighbours 1 N at 1.12 Å, 1 O at 1.19 Å
N ×1; neighbours 1 N at 1.12 Å
O ×1; neighbours 2 P at 1.53–1.66 Å
O ×1; neighbours 2 P at 1.55–1.66 Å
O ×1; neighbours 2 P at 1.60 Å
O ×1; neighbours 2 P at 1.61 Å
O ×1; neighbours 1 P at 1.44 Å, 1 Sr at 2.97 Å
O ×1; neighbours 1 P at 1.47 Å, 1 Sr at 2.51 Å
O ×1; neighbours 1 P at 1.46 Å, 1 Sr at 2.38 Å
O ×1; neighbours 1 P at 1.45 Å, 1 Sr at 2.66 Å
O ×1; neighbours 1 N at 1.19 Å, 1 Sr at 2.78 Å
O ×1; neighbours 1 P at 1.48 Å, 1 Sr at 2.59 Å
O ×1; neighbours 1 P at 1.47 Å, 1 Sr at 2.41 Å
O ×1; neighbours 2 P at 1.62–1.67 Å, 1 Sr at 2.76 Å
Volume 284.8 Å³ per formula unit, formation energy -2.065 eV/atom

ZnCu10Fe4Sn5S20
Space group I-42m (No. 121), 80 atoms in the conventional cell
Cell: a = 5.433 Å, c = 53.501 Å
Zn ×2; neighbours 4 S at 2.35 Å
Fe ×4; neighbours 4 S at 2.34 Å
Fe ×4; neighbours 4 S at 2.34 Å
Cu ×8; neighbours 4 S at 2.31 Å
Cu ×4; neighbours 4 S at 2.31 Å
Cu ×8; neighbours 4 S at 2.30 Å
Sn ×4; neighbours 4 S at 2.41 Å
Sn ×4; neighbours 4 S at 2.41 Å
Sn ×2; neighbours 4 S at 2.41 Å
S ×8; neighbours 2 Cu at 2.31 Å, 1 Fe at 2.34 Å, 1 Sn at 2.41 Å
S ×8; neighbours 2 Cu at 2.31 Å, 1 Fe at 2.34 Å, 1 Sn at 2.41 Å
S ×8; neighbours 2 Cu at 2.31 Å, 1 Fe at 2.34 Å, 1 Sn at 2.41 Å
S ×8; neighbours 2 Cu at 2.31 Å, 1 Zn at 2.35 Å, 1 Sn at 2.41 Å
S ×8; neighbours 2 Cu at 2.30 Å, 1 Fe at 2.34 Å, 1 Sn at 2.41 Å
Volume 789.6 Å³ per formula unit, formation energy -0.532 eV/atom

Ag3SI
Space group Cc (No. 9), 20 atoms in the conventional cell
Cell: a = 11.771 Å, b = 6.855 Å, c = 6.993 Å, β = 126.45 °
Ag ×4; neighbours 2 S at 2.53 Å, 3 I at 3.03–3.48 Å
Ag ×4; neighbours 2 S at 2.49–2.52 Å, 2 I at 3.11 Å
Ag ×4; neighbours 2 S at 2.55–2.61 Å, 2 I at 2.98–2.99 Å
S ×4; neighbours 6 Ag at 2.49–2.61 Å
I ×4; neighbours 7 Ag at 2.98–3.48 Å
Volume 113.5 Å³ per formula unit, formation energy -0.168 eV/atom

NaHf2Ti2P5SO24
Space group P1 (No. 1), 105 atoms in the conventional cell
Cell: a = 8.587 Å, b = 8.594 Å, c = 22.240 Å, α = 90.12 °, β = 90.03 °, γ = 119.91 °
Na: neighbours 6 O at 2.38–2.66 Å
Hf: neighbours 6 O at 1.98–2.18 Å
Ti: neighbours 6 O at 1.84–2.12 Å
P: neighbours 4 O at 1.50–1.55 Å
S: neighbours 4 O at 1.46–1.48 Å
O: neighbours 0 to 1 P at 1.50–1.55 Å, 0 to 1 Hf at 1.98–2.18 Å, 0 to 1 Ti at 1.84–2.12 Å, 0 to 1 S at 1.46–1.48 Å, 0 to 1 Na at 2.38–2.66 Å
Volume 474.2 Å³ per formula unit, formation energy -2.821 eV/atom

BaHfO3
Space group Pm-3m (No. 221), 5 atoms in the conventional cell
Cell: a = 4.164 Å
Ba ×1; neighbours 12 O at 2.94 Å
Hf ×1; neighbours 6 O at 2.08 Å
O ×3; neighbours 2 Hf at 2.08 Å, 4 Ba at 2.94 Å
Volume 72.2 Å³ per formula unit, formation energy -3.742 eV/atom
Same arrangement of atoms: SrSiO3, SmGaO3, Fe3SbN, CaOsO3

SbPO6
Space group P2_1/c (No. 14), 32 atoms in the conventional cell
Cell: a = 8.760 Å, b = 11.051 Å, c = 5.804 Å, β = 104.27 °
Sb ×4; neighbours 3 O at 1.92–2.12 Å
P ×4; neighbours 3 O at 1.45–1.50 Å
O ×4; neighbours 1 P at 1.48 Å
O ×4; neighbours 1 O at 1.20 Å
O ×4; neighbours 1 P at 1.45 Å
O ×4; neighbours 1 P at 1.50 Å, 1 Sb at 2.12 Å
O ×4; neighbours 2 Sb at 1.92–1.93 Å
O ×4; neighbours 1 O at 1.20 Å
Volume 136.1 Å³ per formula unit, formation energy -1.271 eV/atom